Relaxed crystal structures (calculated, ±0.05 eV per atom)

### YZrRu2
Space group Fm-3m (No. 225), 16 atoms in the conventional cell
Cell: a = 6.607 Å
Y ×4 at 0.0000 0.5000 0.5000
Zr ×4 at 0.5000 0.5000 0.5000
Ru ×8 at 0.7500 0.7500 0.7500
Volume 72.1 Å³ per formula unit, formation energy -1.91 eV per formula unit
Same arrangement of atoms: LuPaRu2, LiHoAu2

---

### Pr3Pd6Sb5
Space group Pmmn (No. 59), 28 atoms in the conventional cell, origin choice 2
Cell: a = 4.405 Å, b = 13.354 Å, c = 10.010 Å
Pr ×2 at 0.7500 0.7500 0.2571
Pr ×4 at 0.7500 0.0749 0.2537
Sb ×4 at 0.7500 0.8757 0.9764
Sb ×4 at 0.7500 0.0861 0.6372
Sb ×2 at 0.7500 0.7500 0.6735
Pd ×4 at 0.7500 0.9093 0.5091
Pd ×2 at 0.2500 0.7500 0.5172
Pd ×4 at 0.7500 0.0676 0.8959
Pd ×2 at 0.2500 0.7500 0.9765
Volume 294.4 Å³ per formula unit, formation energy -14.48 eV per formula unit

---

### CsDyMo2O8
Space group P2/c (No. 13), 24 atoms in the conventional cell
Cell: a = 9.424 Å, b = 5.033 Å, c = 7.967 Å, β = 91.92 °
Cs ×2 at 0.5000 0.9639 0.2500
Dy ×2 at 0.0000 0.0009 0.2500
Mo ×4 at 0.1951 0.5240 0.0080
O ×4 at 0.1890 0.2613 0.6847
O ×4 at 0.0632 0.7476 0.5029
O ×4 at 0.6390 0.3837 0.4834
O ×4 at 0.1907 0.7411 0.8322
Volume 188.8 Å³ per formula unit, formation energy -30.90 eV per formula unit

* * *

Relaxed crystal structures (±5 kJ/mol per atom)

### KInW2O6
Space group Fm-3m (No. 225), 40 atoms in the conventional cell
Cell: a = 7.869 Å
K ×4 at 0.5000 0.5000 0.0000; neighbours 12 O at 2.78 Å
In ×4 at 0.0000 0.0000 0.5000; neighbours 12 O at 2.78 Å
W ×8 at 0.2500 0.2500 0.2500; neighbours 6 O at 1.97 Å
O ×24 at 0.2500 0.2500 0.5000; neighbours 2 W at 1.97 Å, 2 In at 2.78 Å, 2 K at 2.78 Å
Volume 121.8 Å³ per formula unit, formation energy -1895 kJ/mol
Same arrangement of atoms: KGdHf2O6, NaNdNb2O6, NaCeHf2O6, KNdZr2O6

---

### H4N2O3
Space group Pc (No. 7), 36 atoms in the conventional cell
Cell: a = 5.246 Å, b = 8.600 Å, c = 10.465 Å, β = 119.74 °
H ×2 at 0.1730 0.3510 0.3514; neighbours 1 O at 1.00 Å
H ×2 at 0.9462 0.0991 0.1915; neighbours 1 O at 0.97 Å
H ×2 at 0.6366 0.0474 0.0677; neighbours 1 O at 0.97 Å
H ×2 at 0.9722 0.1492 0.6481; neighbours 1 O at 1.00 Å
H ×2 at 0.9978 0.4527 0.9323; neighbours 1 O at 0.97 Å
H ×2 at 0.0613 0.4012 0.8082; neighbours 1 O at 0.97 Å
H ×2 at 0.0267 0.0753 0.9735; neighbours 1 N at 1.04 Å
H ×2 at 0.5740 0.5756 0.5264; neighbours 1 N at 1.04 Å
N ×2 at 0.4898 0.2683 0.3358; neighbours 2 O at 1.18–1.38 Å
N ×2 at 0.3204 0.7682 0.1647; neighbours 2 O at 1.18–1.38 Å
N ×2 at 0.7698 0.4086 0.0262; neighbours 1 H at 1.04 Å
N ×2 at 0.2230 0.9085 0.4741; neighbours 1 H at 1.04 Å
O ×2 at 0.2243 0.2454 0.3309; neighbours 1 H at 1.00 Å, 1 N at 1.38 Å
O ×2 at 0.8450 0.0262 0.1111; neighbours 2 H at 0.97 Å
O ×2 at 0.0641 0.2548 0.6686; neighbours 1 H at 1.00 Å, 1 N at 1.38 Å
O ×2 at 0.1202 0.4736 0.8888; neighbours 2 H at 0.97 Å
O ×2 at 0.5759 0.1521 0.3095; neighbours 1 N at 1.18 Å
O ×2 at 0.4585 0.6520 0.1910; neighbours 1 N at 1.18 Å
Volume 102.5 Å³ per formula unit, formation energy -119 kJ/mol